## Crystal structures of Mg2P (computed, ±1.9 kJ/mol)

A) Cmcm, 55.5 Å³ per formula unit, relative energy 4.3 kJ/mol
   Mg: 4 P at 2.70 Å, 8 Mg at 2.78–3.45 Å
   Mg: 4 P at 2.62–2.89 Å, 10 Mg at 3.18–3.50 Å
   P: 8 Mg at 2.62–2.89 Å

B) Immm, 57.6 Å³ per formula unit, relative energy 0.0 kJ/mol
   Mg: 4 P at 2.56–2.80 Å, 8 Mg at 3.28–3.46 Å
   Mg: 6 Mg at 2.63–3.28 Å, 4 P at 2.80 Å
   P: 8 Mg at 2.56–2.80 Å

C) Pn-3m, 87.6 Å³ per formula unit, relative energy 129.7 kJ/mol
   Mg: 2 P at 2.42 Å
   P: 4 Mg at 2.42 Å

## Crystal structures of Mg2PdCd (±3 kJ/mol)

a) Imm2, 70.2 Å³ per formula unit, energy above the lowest 0.3 kJ/mol; a = 3.876 Å, b = 4.150 Å, c = 8.728 Å
   Mg (0.000, 0.500, 0.500): 4 Pd at 2.84 Å, 4 Cd at 2.95–2.98 Å, 4 Mg at 2.96 Å
   Mg (0.000, 0.000, 0.257): 4 Cd at 2.84 Å, 4 Pd at 2.85–3.08 Å, 4 Mg at 2.96 Å
   Cd (0.500, 0.500, 0.246): 8 Mg at 2.84–2.98 Å, 4 Pd at 2.91–3.02 Å
   Pd (0.500, 0.000, 0.497): 8 Mg at 2.84–3.08 Å, 4 Cd at 2.91–3.02 Å

b) Fm-3m, 70.1 Å³ per formula unit, energy above the lowest 0.0 kJ/mol; a = 6.545 Å
   Mg (0.250, 0.750, 0.750): 4 Cd at 2.83 Å, 4 Pd at 2.83 Å, 6 Mg at 3.27 Å
   Cd (0.000, 0.000, 0.000): 8 Mg at 2.83 Å, 6 Pd at 3.27 Å
   Pd (0.500, 0.500, 0.500): 8 Mg at 2.83 Å, 6 Cd at 3.27 Å

## Crystal structures of Mg2Sb3O8 (±2 kcal/mol)

A) P1, 170.6 Å³ per formula unit, energy above the lowest 6.0 kcal/mol; a = 6.365 Å, b = 6.385 Å, c = 9.492 Å, α = 91.6 °, β = 90.8 °, γ = 117.7 °
   Mg: 4 to 6 O at 1.90–2.44 Å
   Sb: 3 to 6 O at 1.91–2.36 Å
   O: 1 to 3 Sb at 1.91–2.36 Å, 0 to 2 Mg at 1.90–2.44 Å
B) P1, 177.9 Å³ per formula unit, energy above the lowest 0.0 kcal/mol; a = 5.285 Å, b = 5.346 Å, c = 6.809 Å, α = 77.7 °, β = 71.9 °, γ = 81.4 °
   Mg: 4 O at 1.92–2.09 Å
   Sb: 4 to 6 O at 1.94–2.23 Å
   O: 0 to 2 Mg at 1.92–2.09 Å, 1 to 2 Sb at 1.94–2.23 Å

## Crystal structures of Mg2Sc (±1.9 kJ/mol)

a) C2/m, 69.6 Å³ per formula unit, relative energy 5.6 kJ/mol; a = 11.954 Å, b = 3.200 Å, c = 7.543 Å, β = 105.3 °
   Mg (0.304, 0.500, 0.360): 7 Mg at 3.15–3.20 Å, 5 Sc at 3.19–3.28 Å
   Mg (0.141, 0.000, 0.032): 8 Mg at 3.15–3.29 Å, 4 Sc at 3.19 Å
   Sc (0.023, 0.500, 0.302): 3 Sc at 3.17–3.20 Å, 9 Mg at 3.19–3.28 Å

b) C2/m, 70.2 Å³ per formula unit, relative energy 2.7 kJ/mol; a = 11.900 Å, b = 3.220 Å, c = 7.588 Å, β = 105.2 °
   Mg (0.971, 0.000, 0.195): 4 Sc at 3.19–3.21 Å, 8 Mg at 3.21 Å
   Mg (0.694, 0.000, 0.142): 3 Sc at 3.17–3.20 Å, 9 Mg at 3.21–3.24 Å
   Sc (0.638, 0.000, 0.528): 7 Mg at 3.17–3.21 Å, 5 Sc at 3.21–3.23 Å

c) Cmcm, 69.2 Å³ per formula unit, relative energy 0.0 kJ/mol; a = 3.357 Å, b = 15.987 Å, c = 5.155 Å
   Mg (0.000, 0.897, 0.250): 6 Mg at 3.13–3.36 Å, 6 Sc at 3.14 Å
   Mg (0.500, 0.731, 0.250): 10 Mg at 3.13–3.36 Å, 2 Sc at 3.17 Å
   Sc (0.000, 0.563, 0.250): 8 Mg at 3.14–3.17 Å, 4 Sc at 3.27–3.36 Å